Relaxed crystal structure (computed, ±1.2 kcal/mol per atom)

### CaIrSn2
Space group Cmcm (No. 63), 16 atoms in the conventional cell
Cell: a = 4.247 Å, b = 10.724 Å, c = 7.642 Å
Ca ×4; neighbours 3 Ir at 3.01–3.17 Å, 10 Sn at 3.21–3.48 Å, 4 Ca at 4.09–4.25 Å
Sn ×8; neighbours 3 Ir at 2.73 Å, 4 Sn at 3.11–3.19 Å, 5 Ca at 3.21–3.48 Å
Ir ×4; neighbours 6 Sn at 2.73 Å, 3 Ca at 3.01–3.17 Å
Volume 87.0 Å³ per formula unit, formation energy -56 kcal/mol